MAu2In, M = Tb, Dy, Tm and Yb, space group Fm-3m (No. 225) (calculated, from a machine-learned potential, ±0.05 eV/atom)

- TbAu2In: a 6.879 Å, volume per formula unit 81.4 Å³, M–Au distance 2.98 Å, formation energy -0.726 eV/atom
- DyAu2In: a 6.859 Å, volume per formula unit 80.7 Å³, M–Au distance 2.97 Å, formation energy -0.737 eV/atom
- TmAu2In: a 6.810 Å, volume per formula unit 79.0 Å³, M–Au distance 2.95 Å, formation energy -0.729 eV/atom
- YbAu2In: a 6.854 Å, volume per formula unit 80.5 Å³, M–Au distance 2.97 Å, formation energy -0.605 eV/atom


EAuIn, E = Ce, Nd, Tb, Ho, Tm and Yb, space group P-62m (No. 189) (±0.05 eV per atom)

| compound | a (Å) | c (Å) | volume per formula unit (Å³) | E–Au distance (Å) | formation energy from the elements (eV per formula unit) |
| --- | --- | --- | --- | --- | --- |
| CeAuIn | 7.672 | 4.225 | 71.8 | 3.13 | -2.42 |
| NdAuIn | 7.649 | 4.130 | 69.8 | 3.10 | -2.50 |
| TbAuIn | 7.598 | 3.986 | 66.4 | 3.05 | -2.52 |
| HoAuIn | 7.603 | 3.915 | 65.3 | 3.03 | -2.54 |
| TmAuIn | 7.599 | 3.864 | 64.4 | 3.02 | -2.50 |
| YbAuIn | 7.704 | 3.950 | 67.7 | 3.06 | -2.16 |


Polymorphs of Au3In (±3 kJ/mol)

1) Pmmn, 69.9 Å³ per formula unit, relative energy 0.0 kJ/mol
   In: 12 Au at 2.90–2.95 Å
   Au: 4 In at 2.90 Å, 8 Au at 2.92–2.93 Å
   Au: 8 Au at 2.88–2.93 Å, 4 In at 2.90–2.95 Å

2) P-6m2, 71.6 Å³ per formula unit, relative energy 59.6 kJ/mol
   In: 6 Au at 2.86 Å, 6 In at 3.03 Å
   Au: 12 Au at 2.84–3.03 Å
   Au: 9 Au at 2.84–3.03 Å, 3 In at 2.86 Å


L2Au2In, L = Ce, Pr, Nd, Sm, Tb, Dy, Ho, Er and Yb, space group P4/mbm (No. 127) (±0.05 eV/atom)

compound  a (Å)  c (Å)  L–Au distance (Å)  formation energy (eV/atom)
Ce2Au2In  8.007  3.913  2.99               -0.789
Pr2Au2In  7.948  3.907  2.98               -0.806
Nd2Au2In  7.918  3.879  2.96               -0.813
Sm2Au2In  7.861  3.846  2.94               -0.821
Tb2Au2In  7.794  3.772  2.91               -0.838
Dy2Au2In  7.785  3.740  2.90               -0.848
Ho2Au2In  7.771  3.714  2.89               -0.855
Er2Au2In  7.754  3.695  2.88               -0.855
Yb2Au2In  7.791  3.829  2.93               -0.710